# Crystal structures (calculated, from a machine-learned potential, ±3 kJ/mol per atom)

HfTiO4
Space group P1 (No. 1), 24 atoms in the conventional cell
Cell: a = 4.744 Å, b = 5.571 Å, c = 10.058 Å, α = 90.33 °, β = 91.38 °, γ = 90.09 °
Hf ×1 at 0.0092 0.3209 0.1185; neighbours 6 O at 2.01–2.15 Å
Hf ×1 at 0.5013 0.8162 0.1226; neighbours 6 O at 2.03–2.15 Å
Hf ×1 at 0.5080 0.1903 0.3815; neighbours 7 O at 2.01–2.95 Å
Hf ×1 at 0.4959 0.8071 0.6265; neighbours 6 O at 2.02–2.22 Å
Ti ×1 at 0.9968 0.6863 0.8730; neighbours 6 O at 1.85–2.19 Å
Ti ×1 at 1.0000 0.3245 0.6291; neighbours 6 O at 1.88–2.10 Å
Ti ×1 at 0.9988 0.6714 0.3768; neighbours 6 O at 1.87–2.10 Å
Ti ×1 at 0.5006 0.1879 0.8701; neighbours 6 O at 1.86–2.20 Å
O ×1 at 0.2501 0.3973 0.9534; neighbours 2 Ti at 1.88–2.16 Å, 1 Hf at 2.08 Å
O ×1 at 0.2170 0.3923 0.4739; neighbours 2 Ti at 1.93–2.10 Å, 1 Hf at 2.02 Å
O ×1 at 0.2324 0.6030 0.2224; neighbours 1 Ti at 1.97 Å, 2 Hf at 2.03–2.15 Å
O ×1 at 0.1949 0.6115 0.7146; neighbours 2 Ti at 1.91–2.02 Å, 1 Hf at 2.02 Å
O ×1 at 0.2522 0.8948 0.9537; neighbours 2 Ti at 1.85–2.20 Å, 1 Hf at 2.10 Å
O ×1 at 0.2681 0.1203 0.7096; neighbours 2 Ti at 1.88–1.97 Å, 1 Hf at 2.22 Å
O ×1 at 0.2870 0.1037 0.2107; neighbours 3 Hf at 2.01–2.10 Å
O ×1 at 0.2660 0.8835 0.4557; neighbours 1 Ti at 1.89 Å, 2 Hf at 2.06–2.20 Å
O ×1 at 0.7230 0.8857 0.7982; neighbours 2 Ti at 1.86–2.12 Å, 1 Hf at 2.06 Å
O ×1 at 0.7500 0.8888 0.2946; neighbours 1 Ti at 1.87 Å, 2 Hf at 2.11–2.22 Å
O ×1 at 0.7386 0.1062 0.5514; neighbours 1 Ti at 1.89 Å, 2 Hf at 2.06–2.17 Å
O ×1 at 0.7081 0.1139 0.0314; neighbours 1 Ti at 1.92 Å, 2 Hf at 2.02–2.15 Å
O ×1 at 0.7948 0.6149 0.0310; neighbours 1 Ti at 1.92 Å, 2 Hf at 2.03–2.11 Å
O ×1 at 0.7702 0.5948 0.5302; neighbours 2 Ti at 1.96–2.10 Å, 2 Hf at 2.02–2.95 Å
O ×1 at 0.7794 0.3994 0.2845; neighbours 2 Hf at 2.01–2.06 Å, 1 Ti at 2.04 Å
O ×1 at 0.7577 0.3854 0.7866; neighbours 3 Ti at 1.86–2.19 Å
Volume 66.4 Å³ per formula unit, formation energy -2052 kJ/mol

Hf9W4O3
Space group P6_3/mmc (No. 194), 32 atoms in the conventional cell
Cell: a = 8.556 Å, c = 8.419 Å
Hf ×6 at 0.9058 0.4529 0.7500; neighbours 2 O at 2.22 Å, 2 W at 2.87 Å
Hf ×12 at 0.4083 0.2041 0.0626; neighbours 2 O at 2.31 Å, 4 W at 2.98–3.07 Å
W ×6 at 0.2204 0.1102 0.7500; neighbours 4 W at 2.66–2.83 Å, 8 Hf at 2.87–3.06 Å
W ×2 at 0.0000 0.0000 0.5000; neighbours 6 W at 2.66 Å, 6 Hf at 3.07 Å
O ×6 at 0.0000 0.5000 0.5000; neighbours 6 Hf at 2.22–2.31 Å
Volume 266.9 Å³ per formula unit, formation energy -1780 kJ/mol
Same arrangement of atoms: Zr9Re4O3, Zr9Mo4O3, Hf9Re4O3, Hf9Mo4O3

Y2Hf2O7
Space group C2/m (No. 12), 22 atoms in the conventional cell
Cell: a = 6.876 Å, b = 9.426 Å, c = 5.525 Å, β = 99.69 °
Y ×4 at 0.5000 0.1916 0.5000; neighbours 6 O at 2.19–2.33 Å
Hf ×4 at 0.7424 0.0000 0.0999; neighbours 5 O at 1.94–2.30 Å
O ×8 at 0.7671 0.1736 0.2988; neighbours 1 Hf at 1.96 Å, 2 Y at 2.19–2.31 Å
O ×4 at 0.5578 0.0000 0.7703; neighbours 2 Hf at 2.04–2.30 Å, 2 Y at 2.33 Å
O ×2 at 0.0000 0.0000 0.0000; neighbours 2 Hf at 1.94 Å
Volume 176.5 Å³ per formula unit, formation energy -4044 kJ/mol


# Crystal structures (±0.05 eV/atom)

### Y2HfO5
Space group Cmcm (No. 63), 32 atoms in the conventional cell
Cell: a = 4.085 Å, b = 11.150 Å, c = 10.802 Å
Y ×8 at 0.5000 0.1396 0.0662; neighbours 6 O at 2.18–2.42 Å
Hf ×4 at 0.5000 0.1773 0.7500; neighbours 6 O at 2.01–2.17 Å
O ×8 at 0.5000 0.0487 0.6189; neighbours 1 Hf at 2.01 Å, 2 Y at 2.18–2.24 Å
O ×8 at 0.5000 0.2910 0.9128; neighbours 1 Hf at 2.17 Å, 3 Y at 2.20–2.37 Å
O ×4 at 0.5000 0.2637 0.2500; neighbours 2 Hf at 2.15 Å, 2 Y at 2.42 Å
Volume 123.0 Å³ per formula unit, formation energy −3.914 eV/atom

---

### Y2Hf2O7
Space group Fd-3m (No. 227), 88 atoms in the conventional cell, origin choice 2
Cell: a = 10.427 Å
Y ×16 at 0.0000 0.5000 0.0000; neighbours 8 O at 2.26–2.49 Å
Hf ×16 at 0.2500 0.0000 0.2500; neighbours 6 O at 2.06 Å
O ×48 at 0.4111 0.1250 0.6250; neighbours 2 Hf at 2.06 Å, 2 Y at 2.49 Å
O ×8 at 0.3750 0.8750 0.8750; neighbours 4 Y at 2.26 Å
Volume 141.7 Å³ per formula unit, formation energy −3.927 eV/atom
Same arrangement of atoms: Y2Pt2O7, Sc2Ge2O7, Gd2Sn2O7, Ce2Ti2O7

---

### Y2HfO5
Space group C2/c (No. 15), 32 atoms in the conventional cell
Cell: a = 11.731 Å, b = 5.478 Å, c = 7.613 Å, β = 113.67 °
Y ×8 at 0.3610 0.0050 0.2490; neighbours 6 O at 2.16–2.55 Å
Hf ×4 at 0.5000 0.5000 0.5000; neighbours 6 O at 2.07–2.14 Å
O ×8 at 0.4260 0.8268 0.0438; neighbours 1 Hf at 2.07 Å, 3 Y at 2.22–2.55 Å
O ×8 at 0.3255 0.6531 0.3535; neighbours 1 Hf at 2.08 Å, 2 Y at 2.16–2.19 Å
O ×4 at 0.5000 0.3209 0.2500; neighbours 2 Hf at 2.14 Å, 2 Y at 2.38 Å
Volume 112.0 Å³ per formula unit, formation energy −3.902 eV/atom

---

### ZnHfO3
Space group R3 (No. 146), 15 atoms in the conventional cell
Cell: a = 5.111 Å, c = 7.697 Å
Hf ×3 at 0.3333 0.6667 0.1651; neighbours 6 O at 2.05–2.13 Å
Zn ×3 at 0.3333 0.6667 0.7413; neighbours 3 O at 2.00 Å
O ×9 at 0.6876 0.9820 0.3090; neighbours 1 Zn at 2.00 Å, 2 Hf at 2.05–2.13 Å
Volume 58.0 Å³ per formula unit, formation energy −2.804 eV/atom
Same arrangement of atoms: ZnZrO3

---

### HfZrO4
Space group I4_1/a (No. 88), 24 atoms in the conventional cell, origin choice 2
Cell: a = 5.057 Å, c = 10.309 Å
Hf ×4 at 0.0000 0.7500 0.3750; neighbours 8 O at 2.07–2.35 Å
Zr ×4 at 0.5000 0.2500 0.3750; neighbours 8 O at 2.08–2.35 Å
O ×16 at 0.7495 0.0010 0.7729; neighbours 2 Hf at 2.07–2.35 Å, 2 Zr at 2.08–2.35 Å
Volume 65.9 Å³ per formula unit, formation energy −3.809 eV/atom
Same arrangement of atoms: NbVO4

---

### HfZrO4
Space group P2_1/c (No. 14), 12 atoms in the conventional cell
Cell: a = 5.815 Å, b = 4.836 Å, c = 5.814 Å, β = 112.41 °
Hf ×2 at 0.5000 0.0000 0.0000; neighbours 6 O at 2.08 Å
Zr ×2 at 0.0000 0.5000 0.0000; neighbours 6 O at 2.09 Å
O ×4 at 0.3482 0.6956 0.1543; neighbours 2 Hf at 2.09 Å, 1 Zr at 2.10 Å
O ×4 at 0.1539 0.3070 0.3486; neighbours 1 Hf at 2.08 Å, 2 Zr at 2.09 Å
Volume 75.6 Å³ per formula unit, formation energy −3.779 eV/atom

---

### Hf54Os17
Space group Immm (No. 71), 142 atoms in the conventional cell
Cell: a = 13.841 Å, b = 14.038 Å, c = 14.558 Å
Hf ×16 at 0.1903 0.6863 0.1076; neighbours 4 Os at 2.87–3.12 Å, 10 Hf at 3.01–3.43 Å
Hf ×16 at 0.3834 0.6810 0.7854; neighbours 3 Os at 2.86–3.56 Å, 12 Hf at 3.05–4.36 Å
Hf ×8 at 0.1110 0.0000 0.8304; neighbours 2 Os at 2.74–2.91 Å, 10 Hf at 3.05–3.16 Å
Hf ×16 at 0.8087 0.3872 0.6797; neighbours 4 Os at 2.96–3.16 Å, 10 Hf at 3.04–3.43 Å
Hf ×8 at 0.3751 0.3905 0.0000; neighbours 4 Os at 2.62–3.02 Å, 10 Hf at 3.08–3.69 Å
Hf ×8 at 0.6783 0.6092 0.5000; neighbours 2 Os at 2.51–2.91 Å, 12 Hf at 3.05–4.36 Å
Hf ×8 at 0.0000 0.1837 0.8974; neighbours 2 Os at 2.64–2.98 Å, 10 Hf at 2.99–3.26 Å
Hf ×4 at 0.3897 0.0000 0.0000; neighbours 4 Os at 2.85–3.07 Å, 11 Hf at 3.05–3.30 Å
Hf ×8 at 0.6003 0.0000 0.6640; neighbours 5 Os at 2.69–2.85 Å, 7 Hf at 2.78–3.16 Å
Hf ×8 at 0.5000 0.8197 0.0959; neighbours 4 Os at 2.72–2.78 Å, 9 Hf at 2.79–3.69 Å
Hf ×4 at 0.0000 0.0000 0.3546; neighbours 2 Os at 2.80 Å, 11 Hf at 3.10–4.23 Å
Hf ×4 at 0.0000 0.6095 0.0000; neighbours 4 Os at 3.05–3.22 Å, 11 Hf at 3.07–3.26 Å
Os ×4 at 0.1906 0.5000 0.0000; neighbours 10 Hf at 2.69–3.05 Å, 2 Os at 2.81 Å
Os ×8 at 0.2989 0.5000 0.1629; neighbours 11 Hf at 2.74–3.16 Å, 1 Os at 2.81 Å
Os ×8 at 0.5000 0.1682 0.7141; neighbours 11 Hf at 2.64–3.22 Å, 1 Os at 2.95 Å
Os ×8 at 0.6714 0.7901 0.0000; neighbours 11 Hf at 2.51–3.56 Å
Os ×4 at 0.5000 0.0000 0.8351; neighbours 10 Hf at 2.72–3.09 Å, 2 Os at 2.95 Å
Os ×2 at 0.0000 0.0000 0.0000; neighbours 12 Hf at 2.91–2.98 Å
Volume 1414.3 Å³ per formula unit, formation energy −0.312 eV/atom

---

### HfOs
Space group Pm-3m (No. 221), 2 atoms in the conventional cell
Cell: a = 3.232 Å
Hf ×1 at 0.0000 0.0000 0.0000; neighbours 8 Os at 2.80 Å, 6 Hf at 3.23 Å
Os ×1 at 0.5000 0.5000 0.5000; neighbours 8 Hf at 2.80 Å, 6 Os at 3.23 Å
Volume 33.8 Å³ per formula unit, formation energy −0.731 eV/atom
Same arrangement of atoms: RhZn, MgRh, YTi, LaV